# Crystal structures of Ir2S3 (calculated, from a machine-learned potential, ±7 meV/atom)

a) R-3c, 80.5 Å³ per formula unit, relative energy 14 meV/atom
   Ir: 6 S at 2.34–2.38 Å
   S: 4 Ir at 2.34–2.38 Å
b) Pbcn, 77.5 Å³ per formula unit, relative energy 0 meV/atom
   Ir: 6 S at 2.30–2.40 Å
   S: 4 Ir at 2.34–2.39 Å
   S: 4 Ir at 2.30–2.40 Å


# Crystal structures of Ir7Zn5B3 (±10 kJ/mol)

1) Pmma, 185.8 Å³ per formula unit, relative energy 0.0 kJ/mol; a = 11.124 Å, b = 2.846 Å, c = 11.736 Å
   Zn: 8 Ir at 2.59–2.87 Å, 2 to 4 Zn at 2.64–2.85 Å, 0 to 1 B at 2.52 Å
   B: 6 Ir at 2.12–2.22 Å, 0 to 2 Zn at 2.52 Å
   Ir: 2 to 4 B at 2.12–2.22 Å, 4 to 8 Zn at 2.59–2.87 Å, 4 to 6 Ir at 2.75–2.98 Å

2) Pm, 191.0 Å³ per formula unit, relative energy 161.7 kJ/mol; a = 10.847 Å, b = 2.836 Å, c = 12.427 Å, β = 92.4 °
   Zn: 3 to 4 Zn at 2.39–2.92 Å, 6 to 8 Ir at 2.54–3.00 Å, 0 to 1 B at 2.40–2.57 Å
   B: 6 Ir at 2.07–2.26 Å, 0 to 2 Zn at 2.40–2.57 Å
   Ir: 0 to 4 B at 2.07–2.26 Å, 2 to 10 Zn at 2.54–3.00 Å, 3 to 7 Ir at 2.57–3.26 Å

3) P-1, 191.0 Å³ per formula unit, relative energy 182.9 kJ/mol; a = 2.848 Å, b = 11.624 Å, c = 11.686 Å, α = 81.5 °, β = 89.3 °, γ = 86.9 °
   Zn: 3 to 7 Zn at 2.45–2.96 Å, 5 to 8 Ir at 2.51–3.29 Å
   B: 6 Ir at 2.08–2.30 Å
   Ir: 0 to 4 B at 2.08–2.30 Å, 2 to 8 Zn at 2.51–3.29 Å, 4 to 7 Ir at 2.61–3.50 Å


# Crystal structures of IrAl3 (±7 meV/atom)

A) P6_3/mmc, 60.7 Å³ per formula unit, energy above the lowest 0 meV/atom
   Al: 3 Ir at 2.46 Å, 6 Al at 2.79 Å
   Al: 4 Ir at 2.54–2.79 Å, 7 Al at 2.63–2.79 Å
   Ir: 11 Al at 2.46–2.79 Å
B) Pm-3n, 58.0 Å³ per formula unit, energy above the lowest 115 meV/atom
   Al: 7 Al at 2.52–2.85 Å, 4 Ir at 2.64–2.78 Å
   Ir: 12 Al at 2.64 Å
   Ir: 12 Al at 2.64–2.78 Å